# Crystal structures (computed, from a machine-learned potential, ±0.05 eV per atom)

### NdInO3
Space group Pnma (No. 62), 20 atoms in the conventional cell
Cell: a = 5.895 Å, b = 8.086 Å, c = 5.600 Å
Nd ×4 at 0.5623 0.7500 0.9813
In ×4 at 0.5000 0.5000 0.5000
O ×4 at 0.5540 0.2500 0.6247
O ×8 at 0.6941 0.0646 0.1903
Volume 66.7 Å³ per formula unit, formation energy -14.27 eV per formula unit

### BaIn2Te4
Space group Cccm (No. 66), 28 atoms in the conventional cell
Cell: a = 7.130 Å, b = 11.943 Å, c = 12.035 Å
Ba ×4 at 0.5000 0.0000 0.2500
In ×8 at 0.5017 0.2613 0.5000
Te ×8 at 0.7500 0.2500 0.3203
Te ×8 at 0.7345 0.0708 0.0000
Volume 256.2 Å³ per formula unit, formation energy -6.61 eV per formula unit

### NaBO7
Space group P-1 (No. 2), 18 atoms in the conventional cell
Cell: a = 3.846 Å, b = 7.099 Å, c = 9.049 Å, α = 73.33 °, β = 80.07 °, γ = 83.94 °
Na ×1 at 0.0000 0.0000 0.0000
Na ×1 at 0.0000 0.5000 0.5000
B ×2 at 0.7284 0.0055 0.6994
O ×2 at 0.4187 0.4545 0.8188
O ×2 at 0.4444 0.9855 0.1676
O ×2 at 0.2910 0.5743 0.1313
O ×2 at 0.4322 0.4895 0.6724
O ×2 at 0.7864 0.8617 0.4922
O ×2 at 0.8685 0.1796 0.5878
O ×2 at 0.8028 0.8254 0.6557
Volume 116.3 Å³ per formula unit, formation energy -6.72 eV per formula unit

### Nd2Sn2O7
Space group Fd-3m (No. 227), 88 atoms in the conventional cell, origin choice 2
Cell: a = 10.524 Å
Nd ×16 at 0.0000 0.5000 0.0000
Sn ×16 at 0.5000 0.5000 0.0000
O ×8 at 0.8750 0.3750 0.8750
O ×48 at 0.3750 0.3750 0.6669
Volume 145.7 Å³ per formula unit, formation energy -32.09 eV per formula unit
Same arrangement of atoms: Nd2V2O7, Tb2Mo2O7, Sc2V2O7, Gd2Sn2O7

### Li4Co3Mn2O10
Space group P-1 (No. 2), 38 atoms in the conventional cell
Cell: a = 6.416 Å, b = 7.468 Å, c = 7.570 Å, α = 94.54 °, β = 91.58 °, γ = 114.48 °
Li ×2 at 0.1897 0.7946 0.6987
Li ×2 at 0.0996 0.4095 0.6008
Li ×2 at 0.7417 0.4925 0.7520
Li ×2 at 0.5905 0.4138 0.0855
Mn ×2 at 0.4540 0.3033 0.4549
Mn ×2 at 0.9626 0.3054 0.9503
Co ×2 at 0.6468 0.1018 0.6525
Co ×1 at 0.0000 0.0000 0.5000
Co ×1 at 0.5000 0.0000 0.0000
Co ×2 at 0.1491 0.1011 0.1504
O ×2 at 0.6554 0.9465 0.4418
O ×2 at 0.2511 0.6681 0.4729
O ×2 at 0.8587 0.7584 0.6297
O ×2 at 0.4311 0.4612 0.6506
O ×2 at 0.3483 0.7576 0.1263
O ×2 at 0.9462 0.1425 0.7328
O ×2 at 0.9256 0.4535 0.1543
O ×2 at 0.4516 0.1424 0.2353
O ×2 at 0.1485 0.9365 0.9401
O ×2 at 0.7494 0.6646 0.9649
Volume 164.2 Å³ per formula unit, formation energy -34.92 eV per formula unit

### FeP2
Space group Pnnm (No. 58), 6 atoms in the conventional cell
Cell: a = 4.952 Å, b = 5.635 Å, c = 2.710 Å
Fe ×2 at 0.0000 0.0000 0.5000
P ×4 at 0.8311 0.3689 0.5000
Volume 37.8 Å³ per formula unit, formation energy -1.55 eV per formula unit